## Reactions of solids, 0 K (calculated, from a machine-learned potential)

2 AgCl + MgBr2 ⟶ 2 AgBr + MgCl2
Formation energies (eV): AgCl -1.321; MgBr2 -5.306; AgBr -0.974; MgCl2 -6.670.
ΔE = 2×(-0.974) + 1×(-6.670) − 2×(-1.321) − 1×(-5.306) ≈ -0.67 ± 0.05 eV

Ag2Se + ZnBr2 ⟶ 2 AgBr + ZnSe
Formation energies (eV): Ag2Se -0.43; ZnBr2 -3.32; AgBr -0.97; ZnSe -1.85.
ΔE = 2×(-0.97) + 1×(-1.85) − 1×(-0.43) − 1×(-3.32) = -0.04 ± 0.18 eV

---

4 LaCl3 + Zr3N4 ⟶ 4 LaN + 3 ZrCl4   331 ± 18 kcal/mol
2 BaF2 + ZrI4 ⟶ 2 BaI2 + ZrF4   -51 ± 1.8 kcal/mol
CaS + SrF2 ⟶ CaF2 + SrS   -1 ± 3 kcal/mol
BeTe + BaO ⟶ BeO + BaTe   -85 ± 3 kcal/mol
2 Al2Se3 + 3 HfBr4 ⟶ 4 AlBr3 + 3 HfSe2   -43 ± 17 kcal/mol
K2Te + Rb2S ⟶ K2S + Rb2Te   -2 ± 4 kcal/mol